# Crystal structures (computed, ±0.05 eV/atom)

Co3C10O9
Space group R-3c (No. 167), 264 atoms in the conventional cell
Cell: a = 9.292 Å, c = 53.264 Å
Co ×36 at 0.7113 0.2089 0.0452
C ×36 at 0.5556 0.5714 0.1126
C ×36 at 0.3322 0.2429 0.1114
C ×36 at 0.4596 0.2832 0.0115
C ×12 at 0.0000 0.0000 0.2633
O ×36 at 0.7684 0.8210 0.1571
O ×36 at 0.8426 0.0411 0.1053
O ×36 at 0.6410 0.1084 0.2747
Volume 331.9 Å³ per formula unit, formation energy −0.634 eV/atom

SrCaI4
Space group P2_1/c (No. 14), 24 atoms in the conventional cell
Cell: a = 7.957 Å, b = 15.580 Å, c = 7.944 Å, β = 106.09 °
Sr ×4 at 0.1035 0.1395 0.6493
Ca ×4 at 0.3989 0.8624 0.8564
I ×4 at 0.3634 0.2832 0.9029
I ×4 at 0.2577 0.5328 0.0121
I ×4 at 0.1556 0.7169 0.6125
I ×4 at 0.2576 0.0294 0.0116
Volume 236.6 Å³ per formula unit, formation energy −1.878 eV/atom

Na3Au
Space group I4/mmm (No. 139), 8 atoms in the conventional cell
Cell: a = 5.133 Å, c = 7.236 Å
Na ×4 at 0.0000 0.5000 0.2500
Na ×2 at 0.0000 0.0000 0.5000
Au ×2 at 0.0000 0.0000 0.0000
Volume 95.3 Å³ per formula unit, formation energy −0.079 eV/atom
Same arrangement of atoms: Ba3Yb

TiPO4
Space group Cmcm (No. 63), 24 atoms in the conventional cell
Cell: a = 5.266 Å, b = 7.867 Å, c = 6.407 Å
Ti ×4 at 0.5000 0.0000 0.5000
P ×4 at 0.0000 0.8504 0.2500
O ×8 at 0.0000 0.2568 0.5536
O ×8 at 0.2425 0.0370 0.7500
Volume 66.4 Å³ per formula unit, formation energy −2.873 eV/atom

K4NaCl5
Space group I4/mmm (No. 139), 20 atoms in the conventional cell
Cell: a = 4.340 Å, c = 30.437 Å
K ×4 at 0.5000 0.5000 0.9021
K ×4 at 0.0000 0.0000 0.8020
Na ×2 at 0.0000 0.0000 0.0000
Cl ×4 at 0.5000 0.5000 0.5940
Cl ×2 at 0.0000 0.0000 0.5000
Cl ×4 at 0.5000 0.5000 0.8003
Volume 286.7 Å³ per formula unit, formation energy −2.217 eV/atom
Same arrangement of atoms: Sn4PbTe5, TbEu4S5, CuNi4O5, InPb4Te5

Li3Ti4O8
Space group C2/m (No. 12), 30 atoms in the conventional cell
Cell: a = 8.070 Å, b = 8.306 Å, c = 5.740 Å, β = 134.12 °
Li ×2 at 0.5000 0.5000 0.5000
Li ×4 at 0.2500 0.7500 0.5000
Ti ×2 at 0.5000 0.0000 0.5000
Ti ×4 at 0.2500 0.2500 0.0000
Ti ×2 at 0.0000 0.0000 0.0000
O ×4 at 0.5000 0.2482 0.5000
O ×4 at 0.7519 0.0000 0.0014
O ×4 at 0.5000 0.7419 0.0000
O ×4 at 0.2439 0.0000 0.4620
Volume 138.1 Å³ per formula unit, formation energy −2.927 eV/atom


# Crystal structures (±5 kJ/mol per atom)

PbH3CNI3F3
Space group Pm (No. 6), 12 atoms in the conventional cell
Cell: a = 6.316 Å, b = 6.184 Å, c = 6.420 Å, β = 93.41 °
H ×1 at 0.9671 0.0000 0.7522
H ×2 at 0.1676 0.8632 0.8786
Pb ×1 at 0.4790 0.5000 0.5004
C ×1 at 0.9546 0.0000 0.0729
I ×1 at 0.9783 0.5000 0.5461
I ×1 at 0.3848 0.5000 0.0266
I ×1 at 0.5395 0.0000 0.5829
N ×1 at 0.0731 0.0000 0.8811
F ×2 at 0.8366 0.8258 0.0734
F ×1 at 0.0923 0.0000 0.2343
Volume 250.3 Å³ per formula unit, formation energy -1006 kJ/mol

K4Ag2Sn3S9O2
Space group P2_1/m (No. 11), 80 atoms in the conventional cell
Cell: a = 7.680 Å, b = 25.067 Å, c = 11.073 Å, β = 101.73 °
K ×2 at 0.1246 0.7500 0.7164
K ×2 at 0.5755 0.7500 0.0968
K ×2 at 0.6344 0.7500 0.5068
K ×2 at 0.2119 0.7500 0.2169
K ×4 at 0.7629 0.0602 0.9149
K ×4 at 0.3396 0.0596 0.3879
Ag ×4 at 0.8169 0.8239 0.2978
Ag ×4 at 0.9979 0.8713 0.8136
Sn ×4 at 0.1430 0.8819 0.5150
Sn ×4 at 0.4573 0.8572 0.8381
Sn ×4 at 0.2439 0.0094 0.7658
S ×4 at 0.4054 0.8311 0.6224
S ×4 at 0.5204 0.9479 0.8775
S ×4 at 0.9917 0.9697 0.8289
S ×4 at 0.0927 0.8667 0.2977
S ×4 at 0.2577 0.8229 0.9515
S ×4 at 0.7512 0.8079 0.8950
S ×4 at 0.9028 0.8442 0.5856
S ×4 at 0.2392 0.9709 0.5501
S ×4 at 0.4343 0.1222 0.7119
O ×2 at 0.7218 0.7500 0.8094
O ×2 at 0.9053 0.7500 0.2604
O ×4 at 0.5450 0.8131 0.2989
Volume 521.8 Å³ per formula unit, formation energy -1313 kJ/mol

HfZnAl
Space group Imma (No. 74), 12 atoms in the conventional cell
Cell: a = 5.163 Å, b = 5.260 Å, c = 7.342 Å
Hf ×4 at 0.5000 0.7500 0.8740
Al ×4 at 0.0000 0.0000 0.0000
Zn ×4 at 0.7500 0.7500 0.2500
Volume 49.8 Å³ per formula unit, formation energy -117 kJ/mol